Crystal structure (computed, from a machine-learned potential, ±1.2 kcal/mol per atom)

EuNi9Ge4
Space group I4/mcm (No. 140), 56 atoms in the conventional cell
Cell: a = 7.913 Å, c = 11.739 Å
Eu ×4 at 0.5000 0.5000 0.2500; neighbours 16 Ni at 3.24–3.39 Å, 8 Ge at 3.29 Å
Ni ×16 at 0.7037 0.5687 0.5000; neighbours 6 Ni at 2.41–2.56 Å, 4 Ge at 2.51–2.58 Å, 2 Eu at 3.39 Å
Ni ×16 at 0.6237 0.1237 0.3191; neighbours 4 Ge at 2.37–2.48 Å, 6 Ni at 2.53–2.77 Å, 2 Eu at 3.24 Å
Ni ×4 at 0.5000 0.0000 0.0000; neighbours 8 Ni at 2.41–2.53 Å, 4 Ge at 2.42 Å
Ge ×16 at 0.1736 0.6736 0.3777; neighbours 9 Ni at 2.37–2.58 Å, 1 Ge at 2.87 Å, 2 Eu at 3.29 Å
Volume 183.8 Å³ per formula unit, formation energy -131 kcal/mol
Same arrangement of atoms: SrCu9Sn4, PrNi9Ge4, LaNi9Ge4, SrCu9Ge4